Relaxed crystal structures (computed, machine-learned potential, ±1.2 kcal/mol per atom)

### Dy3Ru2Ge3
Space group Cmcm (No. 63), 32 atoms in the conventional cell
Cell: a = 4.225 Å, b = 10.709 Å, c = 13.852 Å
Dy ×8 at 0.5000 0.0788 0.3867; neighbours 7 Ge at 2.99–3.42 Å, 4 Ru at 3.07–3.17 Å, 7 Dy at 3.52–4.22 Å
Dy ×4 at 0.5000 0.3561 0.2500; neighbours 5 Ge at 2.91–3.31 Å, 4 Ru at 3.23 Å, 8 Dy at 3.52–4.22 Å
Ge ×8 at 0.5000 0.3843 0.4591; neighbours 3 Ru at 2.43–2.49 Å, 1 Ge at 2.73 Å, 6 Dy at 2.91–3.42 Å
Ge ×4 at 0.0000 0.1654 0.2500; neighbours 2 Ru at 2.65 Å, 7 Dy at 2.94–3.31 Å
Ru ×8 at 0.5000 0.2148 0.9178; neighbours 4 Ge at 2.43–2.65 Å, 6 Dy at 3.07–3.23 Å, 2 Ru at 3.20 Å
Volume 156.7 Å³ per formula unit, formation energy -155 kcal/mol

### MgV4O7F5
Space group P1 (No. 1), 17 atoms in the conventional cell
Cell: a = 5.161 Å, b = 5.520 Å, c = 7.017 Å, α = 93.48 °, β = 91.65 °, γ = 90.74 °
Mg ×1 at 0.9798 0.6049 0.2184; neighbours 3 F at 1.95–2.10 Å, 3 O at 1.97–2.25 Å
V ×1 at 0.5580 0.4605 0.5029; neighbours 3 O at 1.63–1.94 Å, 3 F at 1.93–2.22 Å
V ×1 at 0.4635 0.5358 0.9985; neighbours 4 O at 1.63–2.32 Å, 2 F at 1.99–2.02 Å
V ×1 at 0.0244 0.9967 0.5147; neighbours 3 O at 1.68–1.99 Å, 3 F at 1.94–2.07 Å
V ×1 at 0.9382 0.0337 0.9979; neighbours 4 O at 1.60–2.37 Å, 2 F at 2.01 Å
O ×1 at 0.0993 0.0062 0.7493; neighbours 2 V at 1.68–1.95 Å
O ×1 at 0.2921 0.7748 0.0505; neighbours 2 V at 1.63–2.37 Å, 1 Mg at 2.25 Å
O ×1 at 0.4269 0.4983 0.7587; neighbours 2 V at 1.69–1.94 Å
O ×1 at 0.6192 0.4888 0.2361; neighbours 2 V at 1.86–1.92 Å, 1 Mg at 1.97 Å
O ×1 at 0.6763 0.1718 0.9461; neighbours 2 V at 1.60–2.32 Å
O ×1 at 0.8059 0.2893 0.5463; neighbours 2 V at 1.63–1.99 Å
O ×1 at 0.9280 0.9665 0.2553; neighbours 2 V at 1.87 Å, 1 Mg at 2.02 Å
F ×1 at 0.2049 0.6725 0.4445; neighbours 1 Mg at 1.95 Å, 2 V at 2.07–2.22 Å
F ×1 at 0.1573 0.3333 0.0722; neighbours 1 Mg at 2.01 Å, 2 V at 2.02 Å
F ×1 at 0.3114 0.1998 0.4421; neighbours 2 V at 1.93–1.94 Å
F ×1 at 0.7200 0.7785 0.5512; neighbours 2 V at 1.94–2.00 Å
F ×1 at 0.8071 0.6888 0.9565; neighbours 2 V at 1.99–2.01 Å, 1 Mg at 2.10 Å
Volume 199.4 Å³ per formula unit, formation energy -1049 kcal/mol

### CuFe2S3
Space group Pnma (No. 62), 24 atoms in the conventional cell
Cell: a = 6.211 Å, b = 11.151 Å, c = 6.487 Å
Fe ×8 at 0.1412 0.9130 0.4145; neighbours 4 S at 2.26–2.30 Å
Cu ×4 at 0.3688 0.2500 0.4114; neighbours 4 S at 2.27–2.32 Å
S ×8 at 0.2712 0.9141 0.0841; neighbours 3 Fe at 2.29 Å, 1 Cu at 2.32 Å
S ×4 at 0.2655 0.7500 0.5842; neighbours 2 Fe at 2.26 Å, 2 Cu at 2.27 Å
Volume 112.3 Å³ per formula unit, formation energy -63 kcal/mol